# Crystal structures (computed, machine-learned potential, ±3 kJ/mol per atom)

### PdNb2S6
Space group C2/m (No. 12), 18 atoms in the conventional cell
Cell: a = 11.747 Å, b = 3.269 Å, c = 9.934 Å, β = 116.12 °
Nb ×4; neighbours 7 S at 2.47–2.60 Å
Pd ×2; neighbours 4 S at 2.32 Å
S ×4; neighbours 1 Pd at 2.34 Å, 2 Nb at 2.49 Å
S ×4; neighbours 3 Nb at 2.48–2.60 Å
S ×4; neighbours 1 Pd at 2.32 Å, 2 Nb at 2.47 Å
Volume 171.2 Å³ per formula unit, formation energy -791 kJ/mol

### PdNb2S5
Space group C2/m (No. 12), 32 atoms in the conventional cell
Cell: a = 12.135 Å, b = 3.274 Å, c = 15.161 Å, β = 103.54 °
Nb ×4; neighbours 6 S at 2.44–2.46 Å
Nb ×4; neighbours 7 S at 2.47–2.67 Å
Pd ×2; neighbours 4 S at 2.32 Å
Pd ×2; neighbours 4 S at 2.41 Å
S ×4; neighbours 2 Pd at 2.41 Å, 3 Nb at 2.59–2.67 Å
S ×4; neighbours 3 Nb at 2.46 Å
S ×4; neighbours 1 Pd at 2.33 Å, 2 Nb at 2.46 Å
S ×4; neighbours 1 Pd at 2.32 Å, 2 Nb at 2.46 Å
S ×4; neighbours 3 Nb at 2.44–2.48 Å
Volume 146.4 Å³ per formula unit, formation energy -768 kJ/mol

### Pd3Nb2Se8
Space group Pbam (No. 55), 26 atoms in the conventional cell
Cell: a = 10.595 Å, b = 15.051 Å, c = 3.547 Å
Nb ×4; neighbours 6 Se at 2.55–2.61 Å
Pd ×2; neighbours 4 Se at 2.42–2.46 Å
Pd ×4; neighbours 5 Se at 2.46–2.58 Å
Se ×4; neighbours 1 Pd at 2.46 Å, 2 Nb at 2.61 Å
Se ×4; neighbours 2 Pd at 2.42–2.58 Å, 2 Nb at 2.61 Å
Se ×4; neighbours 2 Pd at 2.46 Å, 1 Nb at 2.55 Å
Se ×4; neighbours 2 Pd at 2.47 Å, 1 Nb at 2.56 Å
Volume 282.8 Å³ per formula unit, formation energy -871 kJ/mol